## Crystal structure (computed, ±0.03 eV/atom)

### SO5
Space group P2_1/c (No. 14), 24 atoms in the conventional cell
Cell: a = 8.550 Å, b = 5.526 Å, c = 9.702 Å, β = 122.71 °
S ×4 at 0.6674 0.3090 0.9192; neighbours 3 O at 1.41 Å
O ×4 at 0.6210 0.2247 0.0303; neighbours 1 S at 1.41 Å
O ×4 at 0.8258 0.2191 0.9252; neighbours 1 S at 1.41 Å
O ×4 at 0.5577 0.4918 0.8048; neighbours 1 S at 1.42 Å
O ×4 at 0.8828 0.6967 0.1585; neighbours 1 O at 1.22 Å
O ×4 at 0.1844 0.2516 0.2629; neighbours 1 O at 1.22 Å
Volume 96.4 Å³ per formula unit, formation energy -0.781 eV/atom


## Crystal structures (±3 kJ/mol per atom)

SO2
Space group Aea2 (No. 41), 12 atoms in the conventional cell
Cell: a = 5.954 Å, b = 5.880 Å, c = 6.124 Å
S ×4 at 0.5000 0.0000 0.4968; neighbours 2 O at 1.44 Å
O ×8 at 0.3584 0.1508 0.6195; neighbours 1 S at 1.44 Å
Volume 53.6 Å³ per formula unit, formation energy −339 kJ/mol

SO12
Space group P1 (No. 1), 26 atoms in the conventional cell
Cell: a = 5.465 Å, b = 7.276 Å, c = 11.704 Å, α = 72.10 °, β = 77.82 °, γ = 87.73 °
S ×1 at 0.4550 0.9361 0.6971; neighbours 3 O at 1.41 Å
S ×1 at 0.5269 0.6405 0.3043; neighbours 3 O at 1.41 Å
O ×1 at 0.1920 0.1810 0.5745; neighbours 1 O at 1.28 Å
O ×1 at 0.7868 0.7509 0.4271; neighbours 1 O at 1.28 Å
O ×1 at 0.2876 0.9270 0.8089; neighbours 1 S at 1.41 Å
O ×1 at 0.7004 0.7237 0.1931; neighbours 1 S at 1.41 Å
O ×1 at 0.6636 0.0667 0.6532; neighbours 1 S at 1.42 Å
O ×1 at 0.3228 0.7486 0.3434; neighbours 1 S at 1.42 Å
O ×1 at 0.4252 0.8039 0.6334; neighbours 1 S at 1.42 Å
O ×1 at 0.5455 0.4441 0.3723; neighbours 1 S at 1.42 Å
O ×1 at 0.3626 0.3777 0.7474; neighbours 1 O at 1.21 Å
O ×1 at 0.6831 0.1246 0.2532; neighbours 1 O at 1.21 Å
O ×1 at 0.7303 0.2598 0.1607; neighbours 1 O at 1.21 Å
O ×1 at 0.3101 0.4157 0.8428; neighbours 1 O at 1.21 Å
O ×1 at 0.2673 0.1124 0.1057; neighbours 1 O at 1.21 Å
O ×1 at 0.8195 0.1974 0.8833; neighbours 1 O at 1.21 Å
O ×1 at 0.2114 0.5750 0.0583; neighbours 1 O at 1.21 Å
O ×1 at 0.7733 0.6057 0.9420; neighbours 1 O at 1.21 Å
O ×1 at 0.7966 0.6586 0.8320; neighbours 1 O at 1.21 Å
O ×1 at 0.2142 0.5045 0.1657; neighbours 1 O at 1.21 Å
O ×1 at 0.7468 0.0311 0.9270; neighbours 1 O at 1.21 Å
O ×1 at 0.1849 0.9813 0.0810; neighbours 1 O at 1.21 Å
O ×1 at 0.0440 0.2291 0.4117; neighbours 1 O at 1.25 Å
O ×1 at 0.9520 0.6343 0.5849; neighbours 1 O at 1.25 Å
O ×1 at 0.1605 0.1207 0.4867; neighbours 2 O at 1.25–1.28 Å
O ×1 at 0.8376 0.6025 0.5104; neighbours 2 O at 1.25–1.28 Å
Volume 216.4 Å³ per formula unit, formation energy −350 kJ/mol

SO4
Space group C2/c (No. 15), 20 atoms in the conventional cell
Cell: a = 8.554 Å, b = 4.616 Å, c = 8.623 Å, β = 112.55 °
S ×4 at 0.5000 0.9170 0.2500; neighbours 4 O at 1.47 Å
O ×8 at 0.6559 0.9122 0.7969; neighbours 1 S at 1.47 Å
O ×8 at 0.5436 0.7454 0.4041; neighbours 1 S at 1.47 Å
Volume 78.6 Å³ per formula unit, formation energy −268 kJ/mol

SO4
Space group I222 (No. 23), 10 atoms in the conventional cell
Cell: a = 4.766 Å, b = 4.858 Å, c = 6.853 Å
S ×2 at 0.0000 0.0000 0.5000; neighbours 4 O at 1.47 Å
O ×8 at 0.1660 0.1964 0.3855; neighbours 1 S at 1.47 Å
Volume 79.3 Å³ per formula unit, formation energy −268 kJ/mol

SO6
Space group C2/c (No. 15), 84 atoms in the conventional cell
Cell: a = 12.190 Å, b = 7.117 Å, c = 12.258 Å, β = 100.86 °
S ×8 at 0.8335 0.0678 0.9092; neighbours 4 O at 1.48 Å
S ×4 at 0.5000 0.0346 0.2500; neighbours 4 O at 1.47–1.50 Å
O ×8 at 0.7374 0.1982 0.8805; neighbours 1 S at 1.48 Å
O ×8 at 0.4351 0.6736 0.9631; neighbours 1 S at 1.49 Å
O ×8 at 0.8067 0.9244 0.9878; neighbours 1 S at 1.48 Å
O ×8 at 0.8571 0.9779 0.8070; neighbours 1 S at 1.48 Å
O ×8 at 0.5942 0.8527 0.8070; neighbours 1 S at 1.47 Å
O ×8 at 0.5397 0.0964 0.6699; neighbours 1 S at 1.50 Å
O ×8 at 0.5629 0.5808 0.8726
O ×8 at 0.2890 0.2003 0.7943
O ×8 at 0.4141 0.0188 0.4794
Volume 87.0 Å³ per formula unit, formation energy 187 kJ/mol

SO3
Space group Pna2_1 (No. 33), 48 atoms in the conventional cell
Cell: a = 10.597 Å, b = 12.196 Å, c = 5.105 Å
S ×4 at 0.6262 0.5829 0.2041; neighbours 4 O at 1.40–1.62 Å
S ×4 at 0.8053 0.4235 0.0430; neighbours 4 O at 1.40–1.61 Å
S ×4 at 0.8601 0.6491 0.9886; neighbours 4 O at 1.40–1.62 Å
O ×4 at 0.5007 0.6013 0.1310; neighbours 1 S at 1.40 Å
O ×4 at 0.6718 0.5866 0.4619; neighbours 1 S at 1.40 Å
O ×4 at 0.6621 0.4667 0.0712; neighbours 2 S at 1.61 Å
O ×4 at 0.7987 0.3361 0.8665; neighbours 1 S at 1.40 Å
O ×4 at 0.8618 0.4188 0.2915; neighbours 1 S at 1.40 Å
O ×4 at 0.8622 0.5247 0.8770; neighbours 2 S at 1.61 Å
O ×4 at 0.9175 0.6517 0.2358; neighbours 1 S at 1.40 Å
O ×4 at 0.8911 0.7165 0.7769; neighbours 1 S at 1.40 Å
O ×4 at 0.7086 0.6609 0.0169; neighbours 2 S at 1.61 Å
Volume 55.0 Å³ per formula unit, formation energy −466 kJ/mol

S8O
Space group Pca2_1 (No. 29), 36 atoms in the conventional cell
Cell: a = 13.019 Å, b = 7.944 Å, c = 7.920 Å
S ×4 at 0.3543 0.4795 0.4962; neighbours 2 S at 2.01–2.20 Å
S ×4 at 0.4778 0.5273 0.6413; neighbours 2 S at 2.01–2.07 Å
S ×4 at 0.5923 0.3596 0.5725; neighbours 2 S at 2.06–2.07 Å
S ×4 at 0.5927 0.1772 0.7567; neighbours 2 S at 2.05 Å
S ×4 at 0.5314 0.9651 0.6479; neighbours 2 S at 2.05–2.07 Å
S ×4 at 0.3787 0.9506 0.7213; neighbours 2 S at 2.02–2.07 Å
S ×4 at 0.2951 0.0657 0.5405; neighbours 2 S at 2.02–2.20 Å
S ×4 at 0.2356 0.3109 0.1591; neighbours 1 O at 1.48 Å, 2 S at 2.20 Å
O ×4 at 0.1817 0.3085 0.3233; neighbours 1 S at 1.48 Å
Volume 204.8 Å³ per formula unit, formation energy −109 kJ/mol

SO4
Space group C2/c (No. 15), 20 atoms in the conventional cell
Cell: a = 8.589 Å, b = 4.610 Å, c = 8.664 Å, β = 113.05 °
S ×4 at 0.5000 0.5823 0.7500; neighbours 4 O at 1.47 Å
O ×8 at 0.5436 0.7542 0.9038; neighbours 1 S at 1.47 Å
O ×8 at 0.1557 0.9107 0.7981; neighbours 1 S at 1.47 Å
Volume 78.9 Å³ per formula unit, formation energy −268 kJ/mol